# Crystal structures (calculated, machine-learned potential, ±0.07 eV/atom)

### WPt3
Space group I4/mmm (No. 139), 8 atoms in the conventional cell
Cell: a = 3.877 Å, c = 7.938 Å
Pt ×4 at 0.0000 0.5000 0.2500; neighbours 8 Pt at 2.74–2.77 Å, 4 W at 2.77 Å
Pt ×2 at 0.0000 0.0000 0.5000; neighbours 4 W at 2.74 Å, 8 Pt at 2.77 Å
W ×2 at 0.0000 0.0000 0.0000; neighbours 12 Pt at 2.74–2.77 Å, 4 W at 3.88 Å
Volume 59.7 Å³ per formula unit, formation energy -0.256 eV/atom

### Sr2PrBiO6
Space group Fm-3m (No. 225), 40 atoms in the conventional cell
Cell: a = 8.623 Å
Sr ×8 at 0.7500 0.7500 0.2500; neighbours 12 O at 3.05 Å
Pr ×4 at 0.5000 0.0000 0.0000; neighbours 6 O at 2.26 Å
Bi ×4 at 0.5000 0.5000 0.0000; neighbours 6 O at 2.05 Å
O ×24 at 0.2382 0.0000 0.0000; neighbours 1 Bi at 2.05 Å, 1 Pr at 2.26 Å, 4 Sr at 3.05 Å
Volume 160.3 Å³ per formula unit, formation energy -2.513 eV/atom

### URh2Zn20
Space group Fd-3m (No. 227), 184 atoms in the conventional cell, origin choice 2
Cell: a = 14.136 Å
U ×8 at 0.3750 0.8750 0.3750; neighbours 16 Zn at 3.06–3.10 Å
Zn ×16 at 0.5000 0.7500 0.2500; neighbours 12 Zn at 3.00 Å, 2 U at 3.06 Å
Zn ×48 at 0.3750 0.8750 0.7378; neighbours 2 Rh at 2.50 Å, 10 Zn at 2.66–2.80 Å
Zn ×96 at 0.1762 0.8100 0.3100; neighbours 10 Zn at 2.60–3.00 Å, 1 Rh at 2.76 Å, 1 U at 3.10 Å
Rh ×16 at 0.5000 0.7500 0.7500; neighbours 12 Zn at 2.50–2.76 Å
Volume 353.1 Å³ per formula unit, formation energy -0.229 eV/atom